# Relaxed crystal structure (calculated, ±0.7 kcal/mol per atom)

Li4Co2MnO7
Space group P1 (No. 1), 28 atoms in the conventional cell
Cell: a = 4.864 Å, b = 6.343 Å, c = 7.494 Å, α = 86.46 °, β = 77.37 °, γ = 82.83 °
Li ×1; neighbours 6 O at 2.02–2.19 Å
Li ×1; neighbours 6 O at 1.96–2.19 Å
Li ×1; neighbours 6 O at 2.02–2.21 Å
Li ×1; neighbours 6 O at 1.98–2.22 Å
Li ×1; neighbours 6 O at 1.98–2.18 Å
Li ×1; neighbours 6 O at 1.95–2.19 Å
Li ×1; neighbours 6 O at 1.96–2.11 Å
Li ×1; neighbours 6 O at 1.99–2.06 Å
Mn ×1; neighbours 6 O at 1.86–1.96 Å
Mn ×1; neighbours 6 O at 1.89–1.91 Å
Co ×1; neighbours 6 O at 1.91–1.94 Å
Co ×1; neighbours 6 O at 1.89–1.95 Å
Co ×1; neighbours 6 O at 1.88–1.96 Å
Co ×1; neighbours 6 O at 1.91 Å
O ×1; neighbours 1 Co at 1.89 Å, 1 Mn at 1.89 Å, 4 Li at 2.02–2.06 Å
O ×1; neighbours 2 Co at 1.88–1.92 Å, 4 Li at 1.96–2.00 Å
O ×1; neighbours 1 Mn at 1.91 Å, 2 Co at 1.92–1.95 Å, 3 Li at 2.08–2.13 Å
O ×1; neighbours 1 Mn at 1.90 Å, 2 Co at 1.92–1.94 Å, 3 Li at 2.07–2.14 Å
O ×1; neighbours 1 Mn at 1.86 Å, 1 Co at 1.91 Å, 4 Li at 1.96–2.09 Å
O ×1; neighbours 2 Co at 1.91 Å, 1 Mn at 1.95 Å, 3 Li at 2.07–2.19 Å
O ×1; neighbours 1 Mn at 1.90 Å, 2 Co at 1.91–1.95 Å, 3 Li at 2.11–2.21 Å
O ×1; neighbours 1 Mn at 1.86 Å, 1 Co at 1.91 Å, 4 Li at 1.95–2.07 Å
O ×1; neighbours 1 Mn at 1.89 Å, 2 Co at 1.92–1.94 Å, 3 Li at 2.08–2.19 Å
O ×1; neighbours 2 Co at 1.91 Å, 1 Mn at 1.96 Å, 3 Li at 2.07–2.16 Å
O ×1; neighbours 1 Mn at 1.91 Å, 2 Co at 1.92–1.96 Å, 3 Li at 2.09–2.13 Å
O ×1; neighbours 2 Co at 1.88–1.91 Å, 4 Li at 1.98–2.02 Å
O ×1; neighbours 1 Co at 1.89 Å, 1 Mn at 1.90 Å, 4 Li at 2.00–2.06 Å
O ×1; neighbours 1 Mn at 1.90 Å, 2 Co at 1.91–1.94 Å, 3 Li at 2.09–2.22 Å
Volume 111.8 Å³ per formula unit, formation energy -623 kcal/mol